## BaCaR in Pnma (No. 62): R = Si, Ge, Sn and Pb (calculated, ±0.05 eV per atom)

compound,a (Å),b (Å),c (Å),volume per formula unit (Å³),energy of formation (eV per formula unit)
BaCaSi,8.495,5.034,9.130,97.6,-1.46
BaCaGe,8.527,5.055,9.176,98.9,-1.98
BaCaSn,8.796,5.251,9.664,111.6,-2.36
BaCaPb,8.831,5.260,9.731,113.0,-2.22

---

## Relaxed crystal structures (±4 kJ/mol per atom)

Ba2CaV2Si4O14
Space group P1 (No. 1), 23 atoms in the conventional cell
Cell: a = 6.195 Å, b = 7.478 Å, c = 7.783 Å, α = 90.28 °, β = 107.98 °, γ = 102.43 °
Ba ×1 at 0.8285 0.2651 0.6255
Ba ×1 at 0.2064 0.7133 0.4296
Ca ×1 at 0.1899 0.1433 0.1910
V ×1 at 0.7598 0.2964 0.1022
V ×1 at 0.8652 0.8095 0.8452
Si ×1 at 0.4492 0.4460 0.7813
Si ×1 at 0.5566 0.5403 0.2156
Si ×1 at 0.3929 0.0150 0.8109
Si ×1 at 0.6193 0.9760 0.2381
O ×1 at 0.6784 0.5589 0.7409
O ×1 at 0.7971 0.4736 0.3086
O ×1 at 0.5659 0.9096 0.7596
O ×1 at 0.8770 0.1051 0.2904
O ×1 at 0.5096 0.4498 0.0067
O ×1 at 0.4884 0.0634 0.0400
O ×1 at 0.9456 0.2689 0.9798
O ×1 at 0.0144 0.8369 0.0729
O ×1 at 0.4348 0.2238 0.7401
O ×1 at 0.6003 0.7605 0.2112
O ×1 at 0.2122 0.4977 0.6832
O ×1 at 0.3575 0.4532 0.2961
O ×1 at 0.1185 0.9231 0.7381
O ×1 at 0.4833 0.0206 0.3695
Volume 333.9 Å³ per formula unit, formation energy −6639 kJ/mol

Sr18ThCl40
Space group P1 (No. 1), 59 atoms in the conventional cell
Cell: a = 4.884 Å, b = 4.885 Å, c = 78.553 Å, α = 91.76 °, β = 90.00 °, γ = 119.98 °
Sr ×1 at 0.5239 0.5543 0.0655
Sr ×1 at 0.8758 0.2557 0.1165
Sr ×1 at 0.2263 0.9548 0.1676
Sr ×1 at 0.5762 0.6536 0.2187
Sr ×1 at 0.9254 0.3532 0.2698
Sr ×1 at 0.2739 0.0524 0.3209
Sr ×1 at 0.6226 0.7518 0.3720
Sr ×1 at 0.9727 0.4521 0.4231
Sr ×1 at 0.3225 0.1521 0.4742
Sr ×1 at 0.6710 0.8521 0.5254
Sr ×1 at 0.0203 0.5524 0.5765
Sr ×1 at 0.3708 0.2531 0.6276
Sr ×1 at 0.7201 0.9526 0.6787
Sr ×1 at 0.0691 0.6512 0.7299
Sr ×1 at 0.4183 0.3502 0.7810
Sr ×1 at 0.7682 0.0496 0.8322
Sr ×1 at 0.1190 0.7507 0.8834
Sr ×1 at 0.4704 0.4525 0.9343
Th ×1 at 0.1674 0.8436 0.0072
Cl ×1 at 0.5101 0.5282 0.0291
Cl ×1 at 0.8358 0.1803 0.0114
Cl ×1 at 0.8616 0.2293 0.0780
Cl ×1 at 0.1845 0.8764 0.0502
Cl ×1 at 0.2135 0.9306 0.1293
Cl ×1 at 0.5380 0.5805 0.1037
Cl ×1 at 0.5638 0.6296 0.1804
Cl ×1 at 0.8887 0.2799 0.1547
Cl ×1 at 0.9136 0.3285 0.2315
Cl ×1 at 0.2387 0.9788 0.2058
Cl ×1 at 0.2626 0.0280 0.2825
Cl ×1 at 0.5879 0.6781 0.2569
Cl ×1 at 0.6112 0.7272 0.3336
Cl ×1 at 0.9366 0.3775 0.3080
Cl ×1 at 0.9601 0.4268 0.3847
Cl ×1 at 0.3102 0.1270 0.4358
Cl ×1 at 0.2852 0.0768 0.3591
Cl ×1 at 0.6597 0.8270 0.4869
Cl ×1 at 0.6351 0.7769 0.4102
Cl ×1 at 0.9850 0.4770 0.4613
Cl ×1 at 0.0083 0.5270 0.5380
Cl ×1 at 0.3336 0.1770 0.5124
Cl ×1 at 0.3579 0.2274 0.5891
Cl ×1 at 0.6828 0.8772 0.5635
Cl ×1 at 0.7082 0.9279 0.6403
Cl ×1 at 0.0332 0.5778 0.6146
Cl ×1 at 0.0574 0.6273 0.6914
Cl ×1 at 0.4064 0.3259 0.7425
Cl ×1 at 0.3827 0.2776 0.6657
Cl ×1 at 0.7316 0.9763 0.7168
Cl ×1 at 0.7557 0.0249 0.7936
Cl ×1 at 0.1058 0.7246 0.8448
Cl ×1 at 0.0808 0.6751 0.7680
Cl ×1 at 0.4567 0.4258 0.8960
Cl ×1 at 0.4306 0.3745 0.8191
Cl ×1 at 0.8085 0.1287 0.9476
Cl ×1 at 0.7812 0.0752 0.8703
Cl ×1 at 0.1554 0.8208 0.9753
Cl ×1 at 0.1325 0.7771 0.9213
Cl ×1 at 0.4950 0.4993 0.9922
Volume 1622.5 Å³ per formula unit, formation energy −16090 kJ/mol

---

## Relaxed crystal structures (±0.05 eV/atom)

### BaCaNi3V2H2O10
Space group P1 (No. 1), 19 atoms in the conventional cell
Cell: a = 6.011 Å, b = 6.203 Å, c = 7.743 Å, α = 77.08 °, β = 67.48 °, γ = 64.31 °
Ba ×1 at 0.5553 0.5113 0.4974; neighbours 8 O at 2.65–3.36 Å
Ca ×1 at 0.3058 0.9968 0.9735; neighbours 6 O at 2.32–2.57 Å
V ×1 at 0.2688 0.1849 0.3235; neighbours 4 O at 1.65–1.77 Å, 1 Ni at 2.53 Å
V ×1 at 0.8079 0.8127 0.6625; neighbours 4 O at 1.67–1.75 Å
Ni ×1 at 0.7410 0.0452 0.1145; neighbours 4 O at 2.03–2.14 Å, 1 V at 2.53 Å
Ni ×1 at 0.5142 0.4874 0.9989; neighbours 4 O at 1.91–2.28 Å
Ni ×1 at 0.0162 0.5092 0.9906; neighbours 4 O at 1.86–1.94 Å
H ×1 at 0.0421 0.7090 0.2084; neighbours 1 O at 0.99 Å
H ×1 at 0.9663 0.2706 0.7964; neighbours 1 O at 0.98 Å
O ×1 at 0.4731 0.3448 0.2507; neighbours 1 V at 1.76 Å, 2 Ni at 1.92–2.03 Å, 1 Ba at 2.65 Å
O ×1 at 0.0259 0.3158 0.2144; neighbours 1 V at 1.76 Å, 1 Ni at 1.88 Å, 1 Ca at 2.57 Å, 1 Ba at 2.78 Å
O ×1 at 0.5768 0.6837 0.7726; neighbours 1 V at 1.75 Å, 1 Ni at 1.91 Å, 1 Ca at 2.35 Å, 1 Ba at 2.66 Å
O ×1 at 0.0688 0.6561 0.7498; neighbours 1 V at 1.75 Å, 1 Ni at 1.86 Å, 1 Ba at 2.70 Å
O ×1 at 0.4660 0.9022 0.2288; neighbours 1 V at 1.77 Å, 1 Ni at 2.03 Å, 1 Ca at 2.37 Å, 1 Ba at 2.82 Å
O ×1 at 0.6258 0.1007 0.7291; neighbours 1 V at 1.71 Å, 1 Ca at 2.33 Å, 1 Ba at 2.74 Å
O ×1 at 0.9040 0.7828 0.4333; neighbours 1 V at 1.67 Å, 1 Ba at 3.06 Å
O ×1 at 0.1380 0.1719 0.5537; neighbours 1 V at 1.65 Å, 1 Ba at 3.36 Å
O ×1 at 0.0841 0.7337 0.0708; neighbours 1 H at 0.99 Å, 3 Ni at 1.89–2.28 Å, 1 Ca at 2.36 Å
O ×1 at 0.9200 0.2814 0.9311; neighbours 1 H at 0.98 Å, 3 Ni at 1.94–2.14 Å, 1 Ca at 2.32 Å
Volume 239.8 Å³ per formula unit, formation energy -1.970 eV/atom

---

### Ba2CaH6P4O16
Space group P2_1/c (No. 14), 58 atoms in the conventional cell
Cell: a = 5.450 Å, b = 10.155 Å, c = 12.365 Å, β = 100.68 °
Ba ×4 at 0.1382 0.6542 0.8218; neighbours 11 O at 2.66–3.55 Å
Ca ×2 at 0.0000 0.5000 0.5000; neighbours 6 O at 2.28–2.36 Å
P ×4 at 0.2346 0.3066 0.9458; neighbours 4 O at 1.50–1.58 Å
P ×4 at 0.4137 0.9929 0.7986; neighbours 4 O at 1.51–1.59 Å
H ×4 at 0.2928 0.0314 0.5617; neighbours 1 O at 1.01 Å
H ×4 at 0.3856 0.3255 0.7551; neighbours 1 O at 0.99 Å
H ×4 at 0.5656 0.1878 0.9380; neighbours 1 O at 1.00 Å
O ×4 at 0.1589 0.3050 0.8227; neighbours 1 P at 1.50 Å, 2 Ba at 2.66–3.55 Å
O ×4 at 0.1803 0.9925 0.8478; neighbours 1 P at 1.51 Å, 1 Ca at 2.28 Å, 2 Ba at 2.96–3.45 Å
O ×4 at 0.2401 0.4560 0.9801; neighbours 1 H at 1.01 Å, 1 P at 1.57 Å, 1 Ba at 2.79 Å
O ×4 at 0.0750 0.2709 0.5099; neighbours 1 P at 1.50 Å, 1 Ca at 2.36 Å, 1 Ba at 2.83 Å
O ×4 at 0.3718 0.0588 0.6860; neighbours 1 P at 1.52 Å, 2 Ba at 2.86–2.93 Å
O ×4 at 0.3599 0.5569 0.6287; neighbours 1 P at 1.53 Å, 1 Ca at 2.36 Å, 1 Ba at 3.03 Å
O ×4 at 0.5184 0.2648 0.9799; neighbours 1 H at 1.00 Å, 1 P at 1.58 Å, 1 Ba at 2.91 Å
O ×4 at 0.4731 0.8416 0.7836; neighbours 1 H at 0.99 Å, 1 P at 1.59 Å, 1 Ba at 2.74 Å
Volume 336.2 Å³ per formula unit, formation energy -2.455 eV/atom

---

## Relaxed crystal structures (±0.03 eV/atom)

### Ba2CaP4O16
Space group P2_1/c (No. 14), 46 atoms in the conventional cell
Cell: a = 5.215 Å, b = 10.533 Å, c = 12.646 Å, β = 96.00 °
Ba ×4 at 0.8712 0.3462 0.1603; neighbours 10 O at 2.68–3.46 Å
Ca ×2 at 0.0000 0.0000 0.0000; neighbours 6 O at 2.29–2.35 Å
P ×4 at 0.2627 0.2031 0.4417; neighbours 4 O at 1.50–1.56 Å
P ×4 at 0.4813 0.5408 0.3072; neighbours 4 O at 1.49–1.59 Å
O ×4 at 0.2076 0.2543 0.3257; neighbours 1 P at 1.56 Å, 1 Ba at 2.76 Å
O ×4 at 0.5518 0.1929 0.4784; neighbours 1 P at 1.53 Å, 1 Ba at 2.73 Å
O ×4 at 0.4791 0.6766 0.2517; neighbours 1 P at 1.59 Å, 1 Ba at 2.86 Å
O ×4 at 0.2054 0.0618 0.4511; neighbours 1 P at 1.52 Å, 2 Ba at 2.68–3.46 Å
O ×4 at 0.3504 0.4740 0.2057; neighbours 1 P at 1.56 Å, 2 Ba at 2.84–3.14 Å
O ×4 at 0.7466 0.4869 0.3351; neighbours 1 P at 1.50 Å, 1 Ca at 2.35 Å, 1 Ba at 2.79 Å
O ×4 at 0.1109 0.2862 0.5090; neighbours 1 P at 1.50 Å, 1 Ca at 2.32 Å, 1 Ba at 2.77 Å
O ×4 at 0.3158 0.5571 0.3959; neighbours 1 P at 1.49 Å, 1 Ca at 2.29 Å, 1 Ba at 3.25 Å
Volume 345.4 Å³ per formula unit, formation energy -2.222 eV/atom

### BaCaP2O7
Space group P2_1/c (No. 14), 88 atoms in the conventional cell
Cell: a = 12.016 Å, b = 10.567 Å, c = 9.472 Å, β = 94.59 °
Ba ×4 at 0.8420 0.1923 0.9074; neighbours 12 O at 2.70–3.50 Å
Ba ×4 at 0.5850 0.4861 0.7236; neighbours 12 O at 2.68–3.47 Å
Ca ×4 at 0.7171 0.8466 0.8271; neighbours 8 O at 2.29–2.71 Å
Ca ×4 at 0.1517 0.4229 0.0107; neighbours 7 O at 2.27–2.56 Å
P ×4 at 0.0026 0.9068 0.7559; neighbours 4 O at 1.50–1.62 Å
P ×4 at 0.1558 0.1046 0.8838; neighbours 4 O at 1.50–1.61 Å
P ×4 at 0.6579 0.1379 0.6114; neighbours 4 O at 1.51–1.62 Å
P ×4 at 0.4393 0.2288 0.4700; neighbours 4 O at 1.51–1.61 Å
O ×4 at 0.0507 0.7908 0.8282; neighbours 1 P at 1.50 Å, 2 Ba at 2.73–2.86 Å
O ×4 at 0.8769 0.9245 0.7418; neighbours 1 P at 1.52 Å, 2 Ca at 2.29–2.39 Å, 1 Ba at 3.28 Å
O ×4 at 0.0466 0.9234 0.6106; neighbours 1 P at 1.52 Å, 2 Ca at 2.31–2.56 Å, 1 Ba at 2.80 Å
O ×4 at 0.0400 0.0296 0.8497; neighbours 2 P at 1.61 Å, 2 Ba at 3.02–3.50 Å
O ×4 at 0.1195 0.2135 0.9699; neighbours 1 P at 1.50 Å, 2 Ca at 2.27–2.71 Å, 1 Ba at 3.35 Å
O ×4 at 0.2043 0.1377 0.7450; neighbours 1 P at 1.52 Å, 2 Ca at 2.35–2.52 Å, 1 Ba at 2.99 Å
O ×4 at 0.2351 0.0175 0.9705; neighbours 1 P at 1.52 Å, 1 Ca at 2.43 Å, 2 Ba at 2.70–2.97 Å
O ×4 at 0.7221 0.0963 0.4864; neighbours 1 P at 1.53 Å, 1 Ca at 2.38 Å, 2 Ba at 2.79–3.00 Å
O ×4 at 0.6911 0.2698 0.6587; neighbours 1 P at 1.51 Å, 3 Ba at 2.71–3.13 Å
O ×4 at 0.6604 0.0450 0.7332; neighbours 1 P at 1.51 Å, 1 Ca at 2.36 Å, 2 Ba at 3.05–3.07 Å
O ×4 at 0.5282 0.1348 0.5513; neighbours 2 P at 1.61 Å, 2 Ba at 3.05–3.47 Å
O ×4 at 0.4498 0.2155 0.3126; neighbours 1 P at 1.51 Å, 1 Ca at 2.40 Å, 2 Ba at 2.85–3.20 Å
O ×4 at 0.3298 0.1788 0.5158; neighbours 1 P at 1.51 Å, 2 Ca at 2.39–2.41 Å, 1 Ba at 3.30 Å
O ×4 at 0.4594 0.3633 0.5210; neighbours 1 P at 1.51 Å, 1 Ca at 2.66 Å, 2 Ba at 2.68–2.83 Å
Volume 149.9 Å³ per formula unit, formation energy -3.145 eV/atom

### BaCaZr8P12O48
Space group P-1 (No. 2), 70 atoms in the conventional cell
Cell: a = 8.672 Å, b = 9.265 Å, c = 12.677 Å, α = 95.21 °, β = 90.00 °, γ = 90.07 °
Ba ×1 at 0.5000 0.5000 0.5000; neighbours 12 O at 2.69–3.46 Å
Ca ×1 at 0.0000 0.0000 0.0000; neighbours 6 O at 2.44–2.52 Å
Zr ×2 at 0.9984 0.7059 0.6433; neighbours 6 O at 2.04–2.12 Å
Zr ×2 at 0.5013 0.2151 0.1464; neighbours 6 O at 2.04–2.14 Å
Zr ×2 at 0.4960 0.1971 0.6557; neighbours 6 O at 2.00–2.12 Å
Zr ×2 at 0.0047 0.7047 0.1442; neighbours 6 O at 2.01–2.16 Å
P ×2 at 0.2076 0.9959 0.7604; neighbours 4 O at 1.52–1.54 Å
P ×2 at 0.7185 0.5033 0.2520; neighbours 4 O at 1.52–1.54 Å
P ×2 at 0.6358 0.8456 0.6069; neighbours 4 O at 1.52–1.54 Å
P ×2 at 0.1391 0.3546 0.1067; neighbours 4 O at 1.52–1.54 Å
P ×2 at 0.1499 0.6424 0.3921; neighbours 4 O at 1.52 Å
P ×2 at 0.6495 0.1315 0.8954; neighbours 4 O at 1.52–1.54 Å
O ×2 at 0.3602 0.0324 0.1283; neighbours 1 P at 1.52 Å, 1 Zr at 2.08 Å
O ×2 at 0.8517 0.5232 0.6174; neighbours 1 P at 1.53 Å, 1 Zr at 2.12 Å, 1 Ba at 3.39 Å
O ×2 at 0.6867 0.0771 0.1648; neighbours 1 P at 1.52 Å, 1 Zr at 2.08 Å
O ×2 at 0.1845 0.5639 0.6645; neighbours 1 P at 1.53 Å, 1 Zr at 2.12 Å, 1 Ba at 3.46 Å
O ×2 at 0.4595 0.2312 0.3132; neighbours 1 P at 1.53 Å, 1 Zr at 2.14 Å, 1 Ba at 3.30 Å
O ×2 at 0.9558 0.6977 0.8034; neighbours 1 P at 1.52 Å, 1 Zr at 2.07 Å
O ×2 at 0.0528 0.7006 0.4863; neighbours 1 P at 1.52 Å, 1 Zr at 2.04 Å
O ×2 at 0.5486 0.1862 0.9884; neighbours 1 P at 1.52 Å, 1 Zr at 2.04 Å
O ×2 at 0.1332 0.8844 0.6809; neighbours 1 P at 1.52 Å, 1 Zr at 2.04 Å
O ×2 at 0.6460 0.3873 0.1752; neighbours 1 P at 1.52 Å, 1 Zr at 2.04 Å
O ×2 at 0.8072 0.8300 0.6280; neighbours 1 P at 1.52 Å, 1 Zr at 2.04 Å
O ×2 at 0.3107 0.3384 0.1261; neighbours 1 P at 1.52 Å, 1 Zr at 2.04 Å
O ×2 at 0.9178 0.9236 0.1708; neighbours 1 P at 1.54 Å, 1 Zr at 2.16 Å, 1 Ca at 2.44 Å
O ×2 at 0.4092 0.4081 0.6885; neighbours 1 P at 1.54 Å, 1 Zr at 2.10 Å, 1 Ba at 2.72 Å
O ×2 at 0.4025 0.2249 0.5044; neighbours 1 P at 1.54 Å, 1 Zr at 2.12 Å, 1 Ba at 2.69 Å
O ×2 at 0.9086 0.7411 0.9940; neighbours 1 P at 1.54 Å, 1 Zr at 2.13 Å, 1 Ca at 2.52 Å
O ×2 at 0.6819 0.3091 0.5912; neighbours 1 P at 1.53 Å, 1 Zr at 2.12 Å, 1 Ba at 2.71 Å
O ×2 at 0.1800 0.8327 0.0785; neighbours 1 P at 1.54 Å, 1 Zr at 2.14 Å, 1 Ca at 2.47 Å
O ×2 at 0.2979 0.1058 0.7020; neighbours 1 P at 1.53 Å, 1 Zr at 2.02 Å
O ×2 at 0.8133 0.6043 0.1885; neighbours 1 P at 1.53 Å, 1 Zr at 2.01 Å
O ×2 at 0.5938 0.0055 0.6114; neighbours 1 P at 1.52 Å, 1 Zr at 2.00 Å
O ×2 at 0.1053 0.5141 0.0926; neighbours 1 P at 1.53 Å, 1 Zr at 2.03 Å
O ×2 at 0.6008 0.2076 0.7989; neighbours 1 P at 1.53 Å, 1 Zr at 2.02 Å
O ×2 at 0.0897 0.7026 0.2915; neighbours 1 P at 1.53 Å, 1 Zr at 2.01 Å
Volume 1014.4 Å³ per formula unit, formation energy -3.123 eV/atom

### BaCa3Zr16P24O96
Space group P-1 (No. 2), 140 atoms in the conventional cell
Cell: a = 8.730 Å, b = 15.378 Å, c = 16.139 Å, α = 102.57 °, β = 90.00 °, γ = 106.49 °
Ba: neighbours 12 O at 2.69–3.47 Å
Ca: neighbours 6 O at 2.41–2.50 Å
Zr: neighbours 6 O at 2.00–2.16 Å
P: neighbours 4 O at 1.52–1.55 Å
O: neighbours 1 P at 1.52–1.55 Å, 1 Zr at 2.00–2.16 Å, 0 to 1 Ba at 2.69–3.47 Å, 0 to 1 Ca at 2.41–2.50 Å
Volume 2023.3 Å³ per formula unit, formation energy -3.120 eV/atom

---

## Crystal structures of Ba3Ca (±0.6 kcal/mol)

1) P6_3/mmc, 229.3 Å³ per formula unit, relative energy 0.7 kcal/mol
   Ba: 8 Ba at 4.28–4.36 Å, 4 Ca at 4.32 Å
   Ca: 12 Ba at 4.32 Å
2) Pm-3m, 232.8 Å³ per formula unit, relative energy 1.3 kcal/mol
   Ba: 4 Ca at 4.35 Å, 8 Ba at 4.35 Å
   Ca: 12 Ba at 4.35 Å
3) Fm-3m, 223.7 Å³ per formula unit, relative energy 0.0 kcal/mol
   Ba: 10 Ba at 4.17–4.82 Å, 4 Ca at 4.17 Å
   Ba: 8 Ba at 4.17 Å, 6 Ca at 4.82 Å
   Ca: 14 Ba at 4.17–4.82 Å

---

## BaCaE4O8 in P-31m (No. 162): E = Ti, V, Cr, Mn, Fe, Co, Ni and Cu (±0.03 eV/atom)

| compound | a (Å) | c (Å) | E–O distance (Å) | formation energy from the elements (eV/atom) |
| --- | --- | --- | --- | --- |
| BaCaTi4O8 | 5.501 | 7.726 | 1.87 | -2.948 |
| BaCaV4O8 | 5.470 | 7.677 | 1.85 | -2.597 |
| BaCaCr4O8 | 5.402 | 7.647 | 1.84 | -2.253 |
| BaCaMn4O8 | 5.458 | 7.573 | 1.84 | -2.207 |
| BaCaFe4O8 | 5.405 | 7.659 | 1.84 | -2.186 |
| BaCaCo4O8 | 5.342 | 7.668 | 1.82 | -1.760 |
| BaCaNi4O8 | 5.299 | 7.709 | 1.81 | -1.521 |
| BaCaCu4O8 | 5.350 | 7.591 | 1.84 | -1.095 |